# Relaxed crystal structures (calculated, ±0.03 eV/atom)

### Na2Sc3NbSi2S4O24
Space group P1 (No. 1), 108 atoms in the conventional cell
Cell: a = 8.713 Å, b = 8.725 Å, c = 22.643 Å, α = 90.43 °, β = 90.18 °, γ = 119.83 °
Na: neighbours 5 to 6 O at 2.19–2.91 Å
Sc: neighbours 6 O at 1.88–2.29 Å
Nb: neighbours 6 O at 1.81–2.23 Å
Si: neighbours 4 O at 1.56–1.74 Å
S: neighbours 4 O at 1.44–1.51 Å
O: neighbours 0 to 1 S at 1.44–1.51 Å, 0 to 1 Sc at 1.88–2.29 Å, 0 to 1 Si at 1.56–1.74 Å, 0 to 2 Na at 2.19–2.91 Å, 0 to 1 Nb at 1.81–2.23 Å
Volume 497.7 Å³ per formula unit, formation energy -2.552 eV/atom

### Na2Sc2Nb2Si3S3O24
Space group P1 (No. 1), 108 atoms in the conventional cell
Cell: a = 8.708 Å, b = 8.716 Å, c = 22.555 Å, α = 89.26 °, β = 88.73 °, γ = 60.15 °
Na: neighbours 5 to 7 O at 2.23–3.03 Å
Sc: neighbours 6 O at 1.89–2.33 Å
Nb: neighbours 6 O at 1.80–2.39 Å
Si: neighbours 4 O at 1.55–1.73 Å
S: neighbours 4 O at 1.43–1.55 Å
O: neighbours 0 to 1 Si at 1.55–1.73 Å, 0 to 1 Sc at 1.89–2.33 Å, 0 to 1 S at 1.43–1.55 Å, 0 to 2 Na at 2.23–3.03 Å, 0 to 1 Nb at 1.80–2.39 Å
Volume 494.8 Å³ per formula unit, formation energy -2.579 eV/atom

### Na2Sc3Nb5Si6S6O48
Space group P1 (No. 1), 210 atoms in the conventional cell
Cell: a = 8.739 Å, b = 15.160 Å, c = 22.470 Å, α = 90.14 °, β = 90.44 °, γ = 90.21 °
Na: neighbours 5 to 6 O at 2.26–2.88 Å
Sc: neighbours 6 O at 1.87–2.27 Å
Nb: neighbours 6 O at 1.80–2.26 Å
Si: neighbours 4 O at 1.55–1.71 Å
S: neighbours 4 O at 1.43–1.53 Å
O: neighbours 0 to 1 Si at 1.55–1.71 Å, 0 to 1 Sc at 1.87–2.27 Å, 0 to 1 Na at 2.26–2.88 Å, 0 to 1 S at 1.43–1.53 Å, 0 to 1 Nb at 1.80–2.26 Å
Volume 992.3 Å³ per formula unit, formation energy -2.552 eV/atom

### Na6Sc2Nb6Si9S3O48
Space group P1 (No. 1), 222 atoms in the conventional cell
Cell: a = 8.853 Å, b = 15.249 Å, c = 22.230 Å, α = 89.99 °, β = 89.98 °, γ = 89.98 °
Na: neighbours 5 to 8 O at 2.24–3.00 Å
Sc: neighbours 6 O at 1.95–2.33 Å
Nb: neighbours 6 O at 1.83–2.34 Å
Si: neighbours 4 O at 1.56–1.70 Å
S: neighbours 4 O at 1.44–1.52 Å
O: neighbours 0 to 1 Si at 1.56–1.70 Å, 0 to 1 Nb at 1.83–2.34 Å, 0 to 1 S at 1.44–1.52 Å, 0 to 1 Sc at 1.95–2.33 Å, 0 to 3 Na at 2.24–3.00 Å
Volume 1000.3 Å³ per formula unit, formation energy -2.743 eV/atom

### Na4ScNb3Si5SO24
Space group P1 (No. 1), 114 atoms in the conventional cell
Cell: a = 8.856 Å, b = 8.879 Å, c = 22.089 Å, α = 89.99 °, β = 89.83 °, γ = 60.21 °
Na: neighbours 6 to 8 O at 2.25–3.00 Å
Sc: neighbours 6 O at 1.95–2.29 Å
Nb: neighbours 6 O at 1.83–2.26 Å
Si: neighbours 4 O at 1.57–1.70 Å
S: neighbours 4 O at 1.45–1.50 Å
O: neighbours 0 to 1 S at 1.45–1.50 Å, 0 to 1 Sc at 1.95–2.29 Å, 0 to 3 Na at 2.25–3.00 Å, 0 to 1 Si at 1.57–1.70 Å, 0 to 1 Nb at 1.83–2.26 Å
Volume 502.5 Å³ per formula unit, formation energy -2.811 eV/atom

### Na6Sc5Nb3Si6S6O48
Space group P1 (No. 1), 222 atoms in the conventional cell
Cell: a = 8.807 Å, b = 15.262 Å, c = 22.387 Å, α = 89.57 °, β = 89.45 °, γ = 89.90 °
Na: neighbours 5 to 8 O at 2.24–3.04 Å
Sc: neighbours 6 O at 1.91–2.31 Å
Nb: neighbours 6 O at 1.81–2.30 Å
Si: neighbours 4 O at 1.56–1.74 Å
S: neighbours 4 O at 1.43–1.52 Å
O: neighbours 0 to 1 Si at 1.56–1.74 Å, 0 to 1 Sc at 1.91–2.31 Å, 0 to 3 Na at 2.24–3.04 Å, 0 to 1 S at 1.43–1.52 Å, 0 to 1 Nb at 1.81–2.30 Å
Volume 1002.9 Å³ per formula unit, formation energy -2.636 eV/atom

### Na6Nb8Si11SO48
Space group P1 (No. 1), 222 atoms in the conventional cell
Cell: a = 8.817 Å, b = 15.268 Å, c = 22.102 Å, α = 89.88 °, β = 89.82 °, γ = 89.87 °
Na: neighbours 6 to 8 O at 2.31–3.05 Å
Nb: neighbours 6 O at 1.85–2.25 Å
Si: neighbours 4 O at 1.59–1.65 Å
S: neighbours 4 O at 1.45–1.47 Å
O: neighbours 0 to 1 S at 1.45–1.47 Å, 1 Nb at 1.85–2.25 Å, 0 to 1 Si at 1.59–1.65 Å, 0 to 2 Na at 2.31–3.05 Å
Volume 991.8 Å³ per formula unit, formation energy -2.842 eV/atom

### Na4Sn2Nb2Si5SO24
Space group P1 (No. 1), 114 atoms in the conventional cell
Cell: a = 8.814 Å, b = 8.819 Å, c = 22.203 Å, α = 89.59 °, β = 89.63 °, γ = 60.08 °
Na: neighbours 5 to 8 O at 2.27–3.04 Å
Nb: neighbours 6 O at 1.86–2.22 Å
Si: neighbours 4 O at 1.58–1.66 Å
Sn: neighbours 6 O at 1.94–2.27 Å
S: neighbours 4 O at 1.45–1.48 Å
O: neighbours 0 to 1 Si at 1.58–1.66 Å, 0 to 1 Sn at 1.94–2.27 Å, 0 to 3 Na at 2.27–3.04 Å, 0 to 1 Nb at 1.86–2.22 Å, 0 to 1 S at 1.45–1.48 Å
Volume 498.6 Å³ per formula unit, formation energy -2.589 eV/atom

---

### NaSnNbSi2SO12
Space group Cc (No. 9), 72 atoms in the conventional cell
Cell: a = 15.144 Å, b = 8.714 Å, c = 9.052 Å, β = 125.04 °
Na ×4 at 0.2510 0.2214 0.4938; neighbours 6 O at 2.34–2.66 Å
Nb ×4 at 0.3860 0.2502 0.9274; neighbours 6 O at 1.90–2.08 Å
Si ×4 at 0.5005 0.4566 0.7547; neighbours 4 O at 1.59–1.65 Å
Si ×4 at 0.3551 0.8920 0.7480; neighbours 4 O at 1.58–1.65 Å
Sn ×4 at 0.1059 0.2355 0.0675; neighbours 6 O at 1.93–2.20 Å
S ×4 at 0.1430 0.3966 0.7501; neighbours 4 O at 1.45–1.49 Å
O ×4 at 0.5833 0.5486 0.9356; neighbours 1 Si at 1.59 Å, 1 Sn at 1.93 Å
O ×4 at 0.4702 0.8404 0.9151; neighbours 1 Si at 1.58 Å, 1 Sn at 1.93 Å
O ×4 at 0.6564 0.8611 0.9185; neighbours 1 S at 1.45 Å, 1 Sn at 2.19 Å
O ×4 at 0.9323 0.9235 0.0831; neighbours 1 Si at 1.65 Å, 1 Nb at 1.90 Å
O ×4 at 0.0409 0.6585 0.0904; neighbours 1 S at 1.46 Å, 1 Nb at 2.08 Å
O ×4 at 0.8450 0.6404 0.0598; neighbours 1 Si at 1.65 Å, 1 Nb at 1.90 Å
O ×4 at 0.0747 0.1621 0.2376; neighbours 1 Si at 1.60 Å, 1 Sn at 1.96 Å, 1 Na at 2.38 Å
O ×4 at 0.1554 0.4390 0.2424; neighbours 1 S at 1.45 Å, 1 Sn at 2.20 Å, 1 Na at 2.66 Å
O ×4 at 0.2616 0.1968 0.2471; neighbours 1 Si at 1.61 Å, 1 Sn at 1.98 Å, 1 Na at 2.34 Å
O ×4 at 0.4139 0.3598 0.7704; neighbours 1 Si at 1.63 Å, 1 Nb at 1.95 Å, 1 Na at 2.59 Å
O ×4 at 0.3472 0.0777 0.7648; neighbours 1 Si at 1.64 Å, 1 Nb at 1.94 Å, 1 Na at 2.37 Å
O ×4 at 0.2278 0.3177 0.7437; neighbours 1 S at 1.49 Å, 1 Nb at 2.07 Å, 1 Na at 2.62 Å
Volume 244.5 Å³ per formula unit, formation energy -2.419 eV/atom

### Na6Sn4Nb4Si9S3O48
Space group P1 (No. 1), 222 atoms in the conventional cell
Cell: a = 8.784 Å, b = 15.264 Å, c = 22.206 Å, α = 89.87 °, β = 89.91 °, γ = 89.93 °
Na: neighbours 6 to 8 O at 2.25–3.04 Å
Nb: neighbours 6 O at 1.82–2.30 Å
Si: neighbours 4 O at 1.58–1.67 Å
Sn: neighbours 6 O at 1.91–2.37 Å
S: neighbours 4 O at 1.44–1.50 Å
O: neighbours 0 to 1 Si at 1.58–1.67 Å, 0 to 1 Nb at 1.82–2.30 Å, 0 to 1 S at 1.44–1.50 Å, 0 to 2 Na at 2.25–3.04 Å, 0 to 1 Sn at 1.91–2.37 Å
Volume 992.5 Å³ per formula unit, formation energy -2.514 eV/atom

### Na10Sn4Nb4Si11SO48
Space group P1 (No. 1), 234 atoms in the conventional cell
Cell: a = 8.875 Å, b = 15.382 Å, c = 22.062 Å, α = 90.14 °, β = 90.08 °, γ = 90.09 °
Na: neighbours 6 to 8 O at 2.29–3.04 Å
Nb: neighbours 6 O at 1.88–2.07 Å
Si: neighbours 4 O at 1.59–1.65 Å
Sn: neighbours 6 O at 1.97–2.31 Å
S: neighbours 4 O at 1.46 Å
O: neighbours 0 to 1 S at 1.46 Å, 0 to 1 Sn at 1.97–2.31 Å, 0 to 1 Si at 1.59–1.65 Å, 0 to 3 Na at 2.29–3.04 Å, 0 to 1 Nb at 1.88–2.07 Å
Volume 1004.0 Å³ per formula unit, formation energy -2.658 eV/atom